Relaxed crystal structures (calculated, from a machine-learned potential, ±0.03 eV per atom)

PbCO3
Space group Pnma (No. 62), 20 atoms in the conventional cell
Cell: a = 6.007 Å, b = 5.143 Å, c = 8.486 Å
Pb ×4 at 0.2538 0.7500 0.9172; neighbours 9 O at 2.58–2.73 Å
C ×4 at 0.4088 0.7500 0.2586; neighbours 3 O at 1.29 Å
O ×8 at 0.9061 0.5334 0.3175; neighbours 1 C at 1.29 Å, 3 Pb at 2.65–2.67 Å
O ×4 at 0.0990 0.2500 0.9101; neighbours 1 C at 1.29 Å, 3 Pb at 2.58–2.73 Å
Volume 65.5 Å³ per formula unit, formation energy -7.32 eV per formula unit

PbC2O4
Space group P-1 (No. 2), 14 atoms in the conventional cell
Cell: a = 5.511 Å, b = 5.515 Å, c = 6.948 Å, α = 70.52 °, β = 88.94 °, γ = 66.68 °
Pb ×2 at 0.7367 0.0951 0.7426; neighbours 7 O at 2.41–2.90 Å
C ×2 at 0.8733 0.6273 0.4985; neighbours 2 O at 1.25 Å, 1 C at 1.53 Å
C ×2 at 0.6459 0.4536 0.0457; neighbours 2 O at 1.24–1.27 Å, 1 C at 1.56 Å
O ×2 at 0.1299 0.1324 0.5849; neighbours 1 C at 1.25 Å, 2 Pb at 2.46–2.90 Å
O ×2 at 0.6874 0.5876 0.1441; neighbours 1 C at 1.24 Å, 1 Pb at 2.60 Å
O ×2 at 0.8219 0.2458 0.0118; neighbours 1 C at 1.27 Å, 2 Pb at 2.41–2.60 Å
O ×2 at 0.3167 0.4207 0.4204; neighbours 1 C at 1.26 Å, 2 Pb at 2.42–2.80 Å
Volume 90.6 Å³ per formula unit, formation energy -8.99 eV per formula unit

---

### PrCO4
Space group Pnma (No. 62), 24 atoms in the conventional cell
Cell: a = 7.341 Å, b = 4.961 Å, c = 8.029 Å
Pr ×4 at 0.8581 0.2500 0.1747
C ×4 at 0.8040 0.2500 0.8134
O ×4 at 0.5443 0.2500 0.0825
O ×4 at 0.8001 0.7500 0.1875
O ×8 at 0.1476 0.9742 0.1196
Volume 73.1 Å³ per formula unit, formation energy -13.45 eV per formula unit

### Rb4CO4
Space group I222 (No. 23), 18 atoms in the conventional cell
Cell: a = 5.306 Å, b = 6.237 Å, c = 10.278 Å
Rb ×8 at 0.6642 0.7654 0.6448
C ×2 at 0.5000 0.0000 0.0000
O ×8 at 0.8471 0.3688 0.5822
Volume 170.1 Å³ per formula unit, formation energy -13.45 eV per formula unit